# Relaxed crystal structures (calculated, ±3 kJ/mol per atom)

Li32Mn11Cr5O48
Space group P1 (No. 1), 96 atoms in the conventional cell
Cell: a = 4.895 Å, b = 4.908 Å, c = 37.651 Å, α = 87.76 °, β = 89.10 °, γ = 60.22 °
Li: neighbours 6 O at 1.98–2.20 Å
Mn: neighbours 6 O at 1.88–1.92 Å
Cr: neighbours 6 O at 1.85–1.96 Å
O: neighbours 1 to 2 Mn at 1.88–1.92 Å, 0 to 1 Cr at 1.85–1.96 Å, 4 Li at 1.98–2.20 Å
Volume 784.5 Å³ per formula unit, formation energy -20533 kJ/mol

---

Li7Mn10Cr6O32
Space group P1 (No. 1), 55 atoms in the conventional cell
Cell: a = 5.747 Å, b = 5.774 Å, c = 19.027 Å, α = 89.73 °, β = 81.53 °, γ = 60.30 °
Li ×1 at 0.3168 0.5827 0.7814; neighbours 4 O at 1.91–2.00 Å
Li ×1 at 0.6893 0.9076 0.7194; neighbours 4 O at 1.90–1.97 Å
Li ×1 at 0.1736 0.1638 0.4711; neighbours 4 O at 1.92–1.96 Å
Li ×1 at 0.8053 0.8382 0.5300; neighbours 4 O at 1.91–1.99 Å
Li ×1 at 0.3229 0.0891 0.2813; neighbours 4 O at 1.90–1.98 Å
Li ×1 at 0.6834 0.4198 0.2188; neighbours 4 O at 1.92–2.01 Å
Li ×1 at 0.8206 0.3364 0.0300; neighbours 4 O at 1.92–2.00 Å
Mn ×1 at 0.2474 0.3729 0.6258; neighbours 6 O at 1.89–1.93 Å
Mn ×1 at 0.7532 0.1203 0.8756; neighbours 6 O at 1.87–1.94 Å
Mn ×1 at 0.5043 0.9999 0.9985; neighbours 6 O at 1.90–1.92 Å
Mn ×1 at 0.0023 0.2461 0.7501; neighbours 6 O at 1.87–1.94 Å
Mn ×1 at 0.2549 0.1205 0.8757; neighbours 6 O at 1.87–1.94 Å
Mn ×1 at 0.4874 0.5032 0.5006; neighbours 6 O at 1.87–1.94 Å
Mn ×1 at 0.2459 0.6271 0.3752; neighbours 6 O at 1.87–1.93 Å
Mn ×1 at 0.7572 0.8760 0.1234; neighbours 6 O at 1.88–1.95 Å
Mn ×1 at 0.7476 0.6279 0.3752; neighbours 6 O at 1.92–2.11 Å
Mn ×1 at 0.2519 0.8767 0.1230; neighbours 6 O at 1.87–1.95 Å
Cr ×1 at 0.7530 0.6228 0.8755; neighbours 6 O at 1.96–1.98 Å
Cr ×1 at 0.7451 0.3741 0.6258; neighbours 6 O at 1.96–1.99 Å
Cr ×1 at 0.2460 0.8725 0.6260; neighbours 6 O at 1.96–1.99 Å
Cr ×1 at 0.7470 0.1263 0.3758; neighbours 6 O at 1.95–1.99 Å
Cr ×1 at 0.0067 0.7518 0.2498; neighbours 6 O at 1.95–2.01 Å
Cr ×1 at 0.2534 0.3799 0.1226; neighbours 6 O at 1.97–1.99 Å
O ×1 at 0.8391 0.8387 0.9344; neighbours 2 Mn at 1.87–1.90 Å, 1 Cr at 1.96 Å
O ×1 at 0.3939 0.8378 0.9344; neighbours 2 Mn at 1.87–1.90 Å, 1 Cr at 1.96 Å
O ×1 at 0.8912 0.2956 0.9272; neighbours 2 Mn at 1.91 Å, 1 Li at 1.93 Å, 1 Cr at 1.97 Å
O ×1 at 0.1144 0.4094 0.8153; neighbours 2 Mn at 1.92 Å, 1 Li at 1.92 Å, 1 Cr at 1.98 Å
O ×1 at 0.6648 0.4097 0.8145; neighbours 2 Mn at 1.91–1.93 Å, 1 Li at 1.94 Å, 1 Cr at 1.98 Å
O ×1 at 0.1090 0.9691 0.8165; neighbours 3 Mn at 1.94 Å, 1 Li at 2.00 Å
O ×1 at 0.4019 0.2709 0.9322; neighbours 3 Mn at 1.90 Å
O ×1 at 0.8987 0.5238 0.6875; neighbours 2 Mn at 1.90–1.93 Å, 1 Li at 1.97 Å, 1 Cr at 1.99 Å
O ×1 at 0.3819 0.3351 0.4358; neighbours 2 Mn at 1.91–1.93 Å, 1 Li at 1.95 Å, 1 Cr at 1.99 Å
O ×1 at 0.8923 0.0793 0.6890; neighbours 1 Mn at 1.87 Å, 1 Li at 1.90 Å, 2 Cr at 1.97 Å
O ×1 at 0.6160 0.9477 0.8222; neighbours 2 Mn at 1.92 Å, 1 Li at 1.93 Å, 1 Cr at 1.98 Å
O ×1 at 0.1181 0.1957 0.5735; neighbours 1 Mn at 1.89 Å, 1 Li at 1.92 Å, 2 Cr at 1.96 Å
O ×1 at 0.3736 0.5514 0.6795; neighbours 1 Mn at 1.90 Å, 1 Li at 1.91 Å, 2 Cr at 1.96 Å
O ×1 at 0.5920 0.2219 0.5660; neighbours 2 Mn at 1.90–1.94 Å, 1 Cr at 1.98 Å, 1 Li at 1.99 Å
O ×1 at 0.6600 0.9174 0.3152; neighbours 1 Li at 1.90 Å, 1 Mn at 1.92 Å, 2 Cr at 1.95 Å
O ×1 at 0.1482 0.6624 0.5671; neighbours 2 Mn at 1.90–1.94 Å, 1 Li at 1.96 Å, 1 Cr at 1.98 Å
O ×1 at 0.3408 0.0822 0.6868; neighbours 2 Mn at 1.91–1.93 Å, 1 Li at 1.94 Å, 1 Cr at 1.99 Å
O ×1 at 0.8251 0.3403 0.4392; neighbours 2 Mn at 1.88–1.96 Å, 1 Li at 1.94 Å, 1 Cr at 1.98 Å
O ×1 at 0.3642 0.7822 0.4404; neighbours 3 Mn at 1.87–2.11 Å, 1 Li at 1.96 Å
O ×1 at 0.6084 0.4521 0.3230; neighbours 2 Mn at 1.91 Å, 1 Li at 1.96 Å, 1 Cr at 1.98 Å
O ×1 at 0.1136 0.9218 0.3183; neighbours 1 Mn at 1.89 Å, 1 Li at 1.94 Å, 2 Cr at 1.97 Å
O ×1 at 0.8861 0.8015 0.4282; neighbours 2 Mn at 1.91 Å, 1 Li at 1.91 Å, 1 Cr at 1.97 Å
O ×1 at 0.3907 0.0528 0.1755; neighbours 2 Mn at 1.93 Å, 1 Li at 1.98 Å, 1 Cr at 1.99 Å
O ×1 at 0.5979 0.6689 0.5639; neighbours 1 Mn at 1.90 Å, 1 Li at 1.93 Å, 2 Cr at 1.96 Å
O ×1 at 0.6090 0.7253 0.0638; neighbours 3 Mn at 1.92–1.95 Å, 1 Li at 2.00 Å
O ×1 at 0.1310 0.4660 0.3139; neighbours 2 Mn at 1.87–2.07 Å, 1 Li at 1.94 Å, 1 Cr at 1.95 Å
O ×1 at 0.3514 0.5892 0.1805; neighbours 1 Mn at 1.87 Å, 1 Li at 1.92 Å, 2 Cr at 1.97–1.98 Å
O ×1 at 0.8980 0.0351 0.1797; neighbours 2 Mn at 1.91 Å, 1 Li at 2.01 Å, 1 Cr at 2.01 Å
O ×1 at 0.1139 0.7069 0.0716; neighbours 2 Mn at 1.89 Å, 1 Cr at 1.97 Å
O ×1 at 0.8912 0.5871 0.1811; neighbours 1 Mn at 1.88 Å, 1 Li at 1.94 Å, 2 Cr at 1.97–1.99 Å
O ×1 at 0.6148 0.1653 0.0624; neighbours 2 Mn at 1.91–1.93 Å, 1 Li at 1.92 Å, 1 Cr at 1.98 Å
O ×1 at 0.1659 0.1656 0.0620; neighbours 2 Mn at 1.91–1.92 Å, 1 Li at 1.92 Å, 1 Cr at 1.98 Å
Volume 540.8 Å³ per formula unit, formation energy -11468 kJ/mol

---

Li2Mn3CrO8
Space group C2/m (No. 12), 28 atoms in the conventional cell
Cell: a = 10.144 Å, b = 5.701 Å, c = 5.847 Å, β = 125.06 °
Li ×2 at 0.5000 0.0000 0.0000; neighbours 6 O at 2.01–2.17 Å
Li ×2 at 0.5000 0.5000 0.0000; neighbours 6 O at 2.12–2.16 Å
Mn ×2 at 0.5000 0.5000 0.5000; neighbours 6 O at 1.93–2.17 Å
Mn ×4 at 0.7500 0.7500 0.5000; neighbours 6 O at 1.89–1.91 Å
Cr ×2 at 0.0000 0.5000 0.5000; neighbours 6 O at 1.99–2.01 Å
O ×4 at 0.2412 0.5000 0.7084; neighbours 2 Mn at 1.91 Å, 1 Cr at 2.01 Å, 1 Li at 2.16 Å
O ×4 at 0.2595 0.0000 0.7211; neighbours 3 Mn at 1.89–2.17 Å, 1 Li at 2.01 Å
O ×8 at 0.5211 0.2563 0.2930; neighbours 2 Mn at 1.90–1.93 Å, 1 Cr at 1.99 Å, 2 Li at 2.12–2.17 Å
Volume 138.4 Å³ per formula unit, formation energy -2843 kJ/mol

---

Li8Mn3CrO12
Space group P1 (No. 1), 24 atoms in the conventional cell
Cell: a = 4.827 Å, b = 4.851 Å, c = 8.256 Å, α = 89.68 °, β = 89.60 °, γ = 89.95 °
Li ×1 at 0.0173 0.5035 0.0787; neighbours 6 O at 2.00–2.16 Å
Li ×1 at 0.9970 0.4993 0.7704; neighbours 6 O at 2.05–2.11 Å
Li ×1 at 0.0019 0.9995 0.4352; neighbours 6 O at 2.01–2.09 Å
Li ×1 at 0.9971 0.9984 0.7464; neighbours 6 O at 2.04–2.11 Å
Li ×1 at 0.5018 0.5045 0.2436; neighbours 6 O at 2.05–2.13 Å
Li ×1 at 0.5009 0.4968 0.9307; neighbours 6 O at 2.01–2.09 Å
Li ×1 at 0.5019 0.9996 0.5820; neighbours 6 O at 2.01–2.10 Å
Li ×1 at 0.4856 0.0041 0.2719; neighbours 6 O at 2.04–2.20 Å
Mn ×1 at 0.0050 0.4978 0.4187; neighbours 6 O at 1.89–1.94 Å
Mn ×1 at 0.5025 0.4995 0.5966; neighbours 6 O at 1.88–1.94 Å
Mn ×1 at 0.4951 0.9932 0.9148; neighbours 6 O at 1.88–1.95 Å
Cr ×1 at 0.9843 0.0019 0.0992; neighbours 6 O at 1.82–1.99 Å
O ×1 at 0.8631 0.7510 0.2557; neighbours 1 Cr at 1.86 Å, 1 Mn at 1.94 Å, 4 Li at 2.03–2.20 Å
O ×1 at 0.8182 0.7786 0.9302; neighbours 1 Mn at 1.88 Å, 1 Cr at 1.95 Å, 4 Li at 2.04–2.08 Å
O ×1 at 0.8257 0.7156 0.5815; neighbours 2 Mn at 1.88–1.92 Å, 4 Li at 2.01–2.11 Å
O ×1 at 0.6766 0.2157 0.0790; neighbours 1 Cr at 1.82 Å, 1 Mn at 1.95 Å, 4 Li at 2.02–2.16 Å
O ×1 at 0.6765 0.2852 0.4318; neighbours 2 Mn at 1.89 Å, 4 Li at 2.03–2.12 Å
O ×1 at 0.6471 0.2488 0.7554; neighbours 2 Mn at 1.92–1.94 Å, 4 Li at 2.01–2.09 Å
O ×1 at 0.3492 0.7496 0.7563; neighbours 2 Mn at 1.91–1.94 Å, 4 Li at 2.01–2.09 Å
O ×1 at 0.3289 0.7173 0.4322; neighbours 2 Mn at 1.90–1.91 Å, 4 Li at 2.03–2.09 Å
O ×1 at 0.3259 0.7855 0.0814; neighbours 1 Mn at 1.88 Å, 1 Cr at 1.96 Å, 4 Li at 2.02–2.09 Å
O ×1 at 0.1753 0.2846 0.5822; neighbours 2 Mn at 1.89 Å, 4 Li at 2.03–2.11 Å
O ×1 at 0.1742 0.2130 0.9325; neighbours 1 Mn at 1.88 Å, 1 Cr at 1.94 Å, 4 Li at 2.00–2.11 Å
O ×1 at 0.1488 0.2572 0.2594; neighbours 1 Mn at 1.89 Å, 1 Cr at 1.99 Å, 4 Li at 2.01–2.09 Å
Volume 193.3 Å³ per formula unit, formation energy -4933 kJ/mol

---

Li3Mn2CrO6
Space group P-1 (No. 2), 12 atoms in the conventional cell
Cell: a = 2.972 Å, b = 5.930 Å, c = 6.424 Å, α = 102.59 °, β = 102.91 °, γ = 94.56 °
Li ×1 at 0.0000 0.0000 0.5000; neighbours 6 O at 2.05–2.34 Å
Li ×2 at 0.6560 0.3372 0.8371; neighbours 6 O at 2.06–2.20 Å
Mn ×2 at 0.6798 0.8299 0.8359; neighbours 6 O at 1.91–2.25 Å, 1 Mn at 2.81 Å
Cr ×1 at 0.0000 0.5000 0.5000; neighbours 6 O at 1.97–2.03 Å
O ×2 at 0.2024 0.5880 0.8237; neighbours 2 Mn at 1.91–2.20 Å, 1 Cr at 1.97 Å, 3 Li at 2.06–2.14 Å
O ×2 at 0.8549 0.9221 0.1547; neighbours 3 Mn at 1.92–2.25 Å, 3 Li at 2.09–2.20 Å
O ×2 at 0.4627 0.2671 0.4845; neighbours 1 Mn at 1.95 Å, 2 Cr at 2.00–2.03 Å, 3 Li at 2.05–2.34 Å
Volume 106.7 Å³ per formula unit, formation energy -2616 kJ/mol

---

Li32Mn3Cr13O48
Space group P1 (No. 1), 96 atoms in the conventional cell
Cell: a = 4.920 Å, b = 8.547 Å, c = 19.059 Å, α = 82.20 °, β = 85.21 °, γ = 89.13 °
Li: neighbours 6 O at 2.00–2.21 Å
Mn: neighbours 6 O at 1.88–1.93 Å
Cr: neighbours 6 O at 1.81–1.99 Å
O: neighbours 1 to 2 Cr at 1.81–1.99 Å, 4 Li at 2.00–2.21 Å, 0 to 1 Mn at 1.88–1.93 Å
Volume 791.2 Å³ per formula unit, formation energy -20652 kJ/mol